# Polymorphs of BaBiO3 (calculated, from a machine-learned potential, ±0.8 kcal/mol)

1) Fm-3m, 81.7 Å³ per formula unit, energy above the lowest 2.2 kcal/mol; a = 8.677 Å
   Ba: 12 O at 3.07 Å
   Bi: 6 O at 2.09–2.25 Å
   O: 2 Bi at 2.09–2.25 Å, 4 Ba at 3.07 Å

2) C2/m, 81.1 Å³ per formula unit, energy above the lowest 0.0 kcal/mol; a = 10.567 Å, b = 6.100 Å, c = 6.172 Å, β = 125.4 °
   Ba: 12 O at 2.69–3.48 Å
   Bi: 6 O at 2.10–2.29 Å
   O: 2 Bi at 2.10–2.29 Å, 4 Ba at 2.69–3.48 Å

3) R-3, 81.1 Å³ per formula unit, energy above the lowest 0.1 kcal/mol; a = 6.157 Å, c = 14.825 Å
   Ba: 12 O at 2.72–3.44 Å
   Bi: 6 O at 2.10–2.29 Å
   O: 2 Bi at 2.10–2.29 Å, 4 Ba at 2.72–3.44 Å

4) Pm-3m, 81.6 Å³ per formula unit, energy above the lowest 3.5 kcal/mol; a = 4.337 Å
   Ba: 12 O at 3.07 Å
   Bi: 6 O at 2.17 Å
   O: 2 Bi at 2.17 Å, 4 Ba at 3.07 Å

5) P2_1/c, 81.1 Å³ per formula unit, energy above the lowest 0.0 kcal/mol; a = 6.158 Å, b = 6.106 Å, c = 10.575 Å, β = 125.3 °
   Ba: 12 O at 2.70–3.47 Å
   Bi: 6 O at 2.10–2.29 Å
   O: 2 Bi at 2.10–2.29 Å, 4 Ba at 2.70–3.47 Å

6) P1, 97.6 Å³ per formula unit, energy above the lowest 61.3 kcal/mol; a = 4.114 Å, b = 6.704 Å, c = 7.522 Å, α = 75.3 °, β = 76.5 °, γ = 87.4 °
   Ba: 7 to 8 O at 2.63–2.96 Å
   Bi: 2 to 5 O at 2.02–2.79 Å
   O: 1 to 2 Bi at 2.02–2.79 Å, 2 to 3 Ba at 2.63–2.96 Å, 0 to 1 O at 1.50 Å

# Polymorphs of Ba3BiN (±7 meV/atom)

a) Pm-3m, 166.2 Å³ per formula unit, relative energy 49 meV/atom; a = 5.498 Å
   Ba (0.500, 0.000, 0.000): 2 N at 2.75 Å, 4 Bi at 3.89 Å, 8 Ba at 3.89 Å
   Bi (0.500, 0.500, 0.500): 12 Ba at 3.89 Å
   N (0.000, 0.000, 0.000): 6 Ba at 2.75 Å

b) Cm, 166.1 Å³ per formula unit, relative energy 48 meV/atom; a = 7.804 Å, b = 7.768 Å, c = 5.481 Å, β = 90.3 °
   Ba (0.656, 0.750, 0.595): 2 N at 2.61–2.90 Å, 4 Bi at 3.86–3.93 Å, 8 Ba at 3.88–3.90 Å
   Ba (0.907, 0.000, 0.095): 2 N at 2.64–2.86 Å, 4 Bi at 3.86–3.95 Å, 8 Ba at 3.88–3.89 Å
   Bi (0.401, 0.000, 0.099): 12 Ba at 3.86–3.95 Å
   N (0.880, 0.000, 0.615): 6 Ba at 2.61–2.90 Å

c) P6_3/mmc, 165.1 Å³ per formula unit, relative energy 0 meV/atom; a = 7.576 Å, c = 6.645 Å
   Ba (0.159, 0.841, 0.250): 2 N at 2.67 Å, 8 Ba at 3.62–3.95 Å, 4 Bi at 3.79–4.03 Å
   Bi (0.333, 0.667, 0.750): 12 Ba at 3.79–4.03 Å
   N (0.000, 0.000, 0.000): 6 Ba at 2.67 Å

# Ba2ZBiO6, Z = La, Ce, Pr, Sm, Eu, Gd and Tb, space group Fm-3m (No. 225) (±0.7 kcal/mol per atom)

| compound | a (Å) | volume per formula unit (Å³) | Z–O distance (Å) | energy of formation (kcal/mol) |
| --- | --- | --- | --- | --- |
| Ba2LaBiO6 | 8.784 | 169.5 | 2.32 | -602 |
| Ba2CeBiO6 | 8.763 | 168.2 | 2.19 | -616 |
| Ba2PrBiO6 | 8.714 | 165.4 | 2.28 | -608 |
| Ba2SmBiO6 | 8.643 | 161.4 | 2.25 | -615 |
| Ba2EuBiO6 | 8.625 | 160.4 | 2.24 | -595 |
| Ba2GdBiO6 | 8.607 | 159.4 | 2.23 | -619 |
| Ba2TbBiO6 | 8.586 | 158.2 | 2.22 | -623 |

# Polymorphs of BaBiF7 (±7 meV/atom)

1) P2_1/c, 134.3 Å³ per formula unit, energy above the lowest 0 meV/atom; a = 5.483 Å, b = 9.578 Å, c = 10.229 Å, β = 90.1 °
   Ba: 11 F at 2.69–2.96 Å
   Bi: 7 F at 1.97–2.07 Å
   F: 1 Bi at 1.97–2.07 Å, 1 to 2 Ba at 2.69–2.96 Å

2) P2_1/c, 139.5 Å³ per formula unit, energy above the lowest 75 meV/atom; a = 5.592 Å, b = 9.811 Å, c = 10.177 Å, β = 92.0 °
   Ba: 12 F at 2.43–3.27 Å
   Bi: 6 F at 1.96–2.00 Å
   F: 0 to 1 Bi at 1.96–2.00 Å, 1 to 2 Ba at 2.43–3.27 Å

# Crystal structures (±0.05 eV/atom)

Ba8Bi4O17
Space group P1 (No. 1), 29 atoms in the conventional cell
Cell: a = 6.242 Å, b = 6.262 Å, c = 13.947 Å, α = 102.52 °, β = 102.42 °, γ = 90.26 °
Ba ×1 at 0.2555 0.7793 0.4931; neighbours 7 O at 2.64–3.08 Å
Ba ×1 at 0.8374 0.8626 0.6668; neighbours 6 O at 2.53–2.74 Å
Ba ×1 at 0.9333 0.4636 0.8624; neighbours 8 O at 2.70–3.48 Å
Ba ×1 at 0.4355 0.9315 0.8651; neighbours 8 O at 2.68–3.57 Å
Ba ×1 at 0.5795 0.0465 0.1735; neighbours 11 O at 2.62–3.60 Å
Ba ×1 at 0.0740 0.5509 0.1725; neighbours 11 O at 2.64–3.55 Å
Ba ×1 at 0.1581 0.1665 0.3450; neighbours 5 O at 2.47–2.54 Å
Ba ×1 at 0.7205 0.2774 0.4919; neighbours 7 O at 2.62–3.07 Å
Bi ×1 at 0.9998 0.0008 0.0109; neighbours 6 O at 2.04–2.15 Å
Bi ×1 at 0.6689 0.6554 0.3356; neighbours 6 O at 2.05–2.25 Å
Bi ×1 at 0.3430 0.3543 0.6756; neighbours 5 O at 2.03–2.08 Å
Bi ×1 at 0.5003 0.4944 0.0164; neighbours 6 O at 2.10–2.76 Å
O ×1 at 0.8263 0.3704 0.2997; neighbours 1 Bi at 2.06 Å, 4 Ba at 2.48–3.07 Å
O ×1 at 0.5211 0.1084 0.6077; neighbours 1 Bi at 2.08 Å, 3 Ba at 2.61–2.64 Å
O ×1 at 0.4037 0.4845 0.3552; neighbours 1 Bi at 2.06 Å, 4 Ba at 2.47–3.02 Å
O ×1 at 0.8606 0.9097 0.8577; neighbours 1 Bi at 2.08 Å, 5 Ba at 2.59–3.57 Å
O ×1 at 0.8335 0.6863 0.4854; neighbours 1 Bi at 2.09 Å, 3 Ba at 2.53–2.68 Å
O ×1 at 0.2445 0.7679 0.9910; neighbours 2 Bi at 2.14–2.38 Å, 4 Ba at 2.69–3.47 Å
O ×1 at 0.2043 0.2435 0.9813; neighbours 2 Bi at 2.14–2.32 Å, 4 Ba at 2.70–3.60 Å
O ×1 at 0.0727 0.1506 0.6018; neighbours 1 Bi at 2.05 Å, 3 Ba at 2.63–2.87 Å
O ×1 at 0.4981 0.3289 0.8160; neighbours 2 Bi at 2.03–2.76 Å, 2 Ba at 2.74–2.77 Å
O ×1 at 0.5054 0.5927 0.1706; neighbours 2 Bi at 2.10–2.25 Å, 4 Ba at 2.71–3.55 Å
O ×1 at 0.9133 0.8336 0.3055; neighbours 1 Bi at 2.05 Å, 4 Ba at 2.47–3.08 Å
O ×1 at 0.7479 0.2275 0.0314; neighbours 2 Bi at 2.15–2.29 Å, 4 Ba at 2.86–3.43 Å
O ×1 at 0.7878 0.7468 0.0272; neighbours 2 Bi at 2.15–2.34 Å, 4 Ba at 2.89–3.21 Å
O ×1 at 0.1408 0.0932 0.1611; neighbours 1 Bi at 2.04 Å, 5 Ba at 2.48–3.56 Å
O ×1 at 0.5003 0.5646 0.6165; neighbours 1 Bi at 2.05 Å, 3 Ba at 2.64–2.80 Å
O ×1 at 0.4914 0.9358 0.3566; neighbours 1 Bi at 2.08 Å, 4 Ba at 2.54–2.96 Å
O ×1 at 0.1497 0.5993 0.7303; neighbours 1 Bi at 2.07 Å, 3 Ba at 2.69–2.81 Å
Volume 519.0 Å³ per formula unit, formation energy -2.215 eV/atom

Pb3Xe11P6F58
Space group C2/m (No. 12), 156 atoms in the conventional cell
Cell: a = 12.792 Å, b = 11.437 Å, c = 18.282 Å, β = 104.83 °
P ×4 at 0.6632 0.0000 0.9442; neighbours 6 F at 1.58–1.67 Å
P ×4 at 0.1558 0.0000 0.3071; neighbours 6 F at 1.59–1.64 Å
P ×4 at 0.2973 0.0000 0.6995; neighbours 6 F at 1.59–1.64 Å
Pb ×4 at 0.1187 0.0000 0.8594; neighbours 9 F at 2.48–2.72 Å
Pb ×2 at 0.5000 0.0000 0.5000; neighbours 8 F at 2.49–2.52 Å
Xe ×8 at 0.6130 0.7367 0.1002; neighbours 2 F at 1.99–2.03 Å
Xe ×4 at 0.2500 0.2500 0.5000; neighbours 2 F at 2.00 Å
Xe ×8 at 0.5697 0.7796 0.6982; neighbours 2 F at 2.00–2.01 Å
Xe ×2 at 0.5000 0.5000 0.5000; neighbours 2 F at 2.00 Å
F ×4 at 0.7313 0.0000 0.7143; neighbours 1 P at 1.59 Å
F ×8 at 0.4493 0.3062 0.2110; neighbours 1 Xe at 2.00 Å, 1 Pb at 2.60 Å
F ×8 at 0.7433 0.1610 0.1245; neighbours 1 Xe at 1.99 Å, 1 Pb at 2.52 Å
F ×8 at 0.4822 0.6302 0.0742; neighbours 1 Xe at 2.03 Å, 1 Pb at 2.48 Å
F ×4 at 0.7159 0.0000 0.8739; neighbours 1 P at 1.60 Å
F ×4 at 0.7884 0.0000 0.0008; neighbours 1 P at 1.67 Å, 1 Pb at 2.53 Å
F ×8 at 0.5901 0.1357 0.6064; neighbours 1 Xe at 2.01 Å, 1 Pb at 2.52 Å
F ×4 at 0.6022 0.0000 0.3374; neighbours 1 P at 1.60 Å
F ×8 at 0.6321 0.1332 0.4637; neighbours 1 Xe at 2.00 Å, 1 Pb at 2.49 Å
F ×4 at 0.0390 0.0000 0.3255; neighbours 1 P at 1.61 Å
F ×8 at 0.3530 0.0994 0.7575; neighbours 1 P at 1.59 Å
F ×8 at 0.2369 0.9016 0.6411; neighbours 1 P at 1.61 Å
F ×4 at 0.5449 0.0000 0.8900; neighbours 1 P at 1.58 Å
F ×8 at 0.3337 0.1401 0.0542; neighbours 1 P at 1.60 Å
F ×4 at 0.1939 0.0000 0.7374; neighbours 1 P at 1.64 Å, 1 Pb at 2.65 Å
F ×8 at 0.8445 0.8602 0.6930; neighbours 1 P at 1.60 Å
F ×4 at 0.7860 0.0000 0.6038; neighbours 1 P at 1.61 Å
F ×4 at 0.5000 0.3255 0.5000; neighbours 1 Xe at 2.00 Å
F ×4 at 0.3819 0.0000 0.9821; neighbours 1 P at 1.60 Å
F ×4 at 0.9063 0.0000 0.7831; neighbours 1 P at 1.64 Å, 1 Pb at 2.72 Å
Volume 1292.9 Å³ per formula unit, formation energy -1.821 eV/atom

LiLa2Ge
Space group Imm2 (No. 44), 8 atoms in the conventional cell
Cell: a = 4.304 Å, b = 8.582 Å, c = 6.341 Å
Li ×2 at 0.5000 0.5000 0.8215; neighbours 2 Ge at 2.70 Å, 8 La at 3.35–3.73 Å
La ×4 at 0.0000 0.7983 0.8005; neighbours 3 Ge at 3.10 Å, 4 Li at 3.35–3.73 Å, 8 La at 3.46–5.12 Å
Ge ×2 at 0.0000 0.5000 0.0781; neighbours 2 Li at 2.70 Å, 6 La at 3.10 Å
Volume 117.1 Å³ per formula unit, formation energy -0.312 eV/atom

# Polymorphs of Ba2MgBi2O6 (±7 kJ/mol)

a) P1, 224.7 Å³ per formula unit, energy above the lowest 0.0 kJ/mol; a = 6.169 Å, b = 6.420 Å, c = 6.602 Å, α = 106.7 °, β = 91.1 °, γ = 114.6 °
   Ba: 6 to 7 O at 2.46–3.39 Å
   Mg: 4 O at 1.95–2.00 Å
   Bi: 3 O at 2.02–2.15 Å
   O: 0 to 1 Mg at 1.95–2.00 Å, 1 Bi at 2.02–2.15 Å, 1 to 3 Ba at 2.46–3.39 Å

b) Cm, 210.9 Å³ per formula unit, energy above the lowest 103.9 kJ/mol; a = 10.244 Å, b = 6.194 Å, c = 7.560 Å, β = 118.5 °
   Ba: 7 to 9 O at 2.51–3.55 Å
   Mg: 3 O at 1.85–1.89 Å
   Bi: 3 to 4 O at 2.03–2.57 Å
   O: 1 to 2 Bi at 2.03–2.57 Å, 1 to 3 Ba at 2.51–3.55 Å, 0 to 1 Mg at 1.85–1.89 Å

c) C2/m, 194.5 Å³ per formula unit, energy above the lowest 190.1 kJ/mol; a = 11.981 Å, b = 6.227 Å, c = 5.569 Å, β = 110.5 °
   Ba: 7 O at 2.57–3.45 Å
   Mg: 6 O at 2.08–2.18 Å
   Bi: 4 to 6 O at 2.06–2.45 Å
   O: 1 to 2 Bi at 2.06–2.45 Å, 1 Mg at 2.08–2.18 Å, 2 to 3 Ba at 2.57–3.45 Å

d) P1, 204.5 Å³ per formula unit, energy above the lowest 15.6 kJ/mol; a = 5.875 Å, b = 5.914 Å, c = 7.318 Å, α = 70.1 °, β = 68.3 °, γ = 62.2 °
   Ba: 7 to 9 O at 2.51–3.44 Å
   Mg: 5 O at 1.95–2.24 Å
   Bi: 3 to 5 O at 2.04–2.83 Å
   O: 0 to 1 Mg at 1.95–2.24 Å, 1 to 2 Bi at 2.04–2.83 Å, 2 to 3 Ba at 2.51–3.44 Å

e) P1, 200.4 Å³ per formula unit, energy above the lowest 5.0 kJ/mol; a = 5.899 Å, b = 6.074 Å, c = 7.076 Å, α = 69.1 °, β = 66.4 °, γ = 61.9 °
   Ba: 6 to 9 O at 2.58–3.48 Å
   Mg: 5 O at 2.05–2.18 Å
   Bi: 3 to 4 O at 2.04–2.64 Å
   O: 1 to 2 Bi at 2.04–2.64 Å, 0 to 1 Mg at 2.05–2.18 Å, 2 to 3 Ba at 2.58–3.48 Å

# Crystal structure (±0.05 eV/atom)

BaBi3
Space group Pm-3m (No. 221), 4 atoms in the conventional cell
Cell: a = 5.089 Å
Ba ×1 at 0.0000 0.0000 0.0000; neighbours 12 Bi at 3.60 Å, 6 Ba at 5.09 Å
Bi ×3 at 0.0000 0.5000 0.5000; neighbours 8 Bi at 3.60 Å, 4 Ba at 3.60 Å
Volume 131.8 Å³ per formula unit, formation energy -0.610 eV/atom

# Polymorphs of BaBi2S4 (±7 meV/atom)

a) P-6, 185.5 Å³ per formula unit, energy above the lowest 0 meV/atom
   Ba: 8 to 9 S at 3.15–3.41 Å
   Bi: 5 to 6 S at 2.53–3.06 Å
   S: 1 to 4 Bi at 2.53–3.06 Å, 1 to 4 Ba at 3.15–3.41 Å

b) P1, 191.1 Å³ per formula unit, energy above the lowest 7 meV/atom
   Ba: 8 S at 3.13–3.41 Å
   Bi: 5 to 6 S at 2.52–3.18 Å
   S: 1 to 4 Bi at 2.52–3.18 Å, 0 to 4 Ba at 3.13–3.41 Å

# BaBiTO2, T = Cl, Br and I, space group Cmcm (No. 63) (±0.7 kcal/mol per atom)

| compound | a (Å) | b (Å) | c (Å) | volume per formula unit (Å³) | T–Ba distance (Å) | formation energy (kcal/mol) |
| --- | --- | --- | --- | --- | --- | --- |
| BaBiClO2 | 5.857 | 12.842 | 5.661 | 106.4 | 3.26 | -257 |
| BaBiBrO2 | 5.932 | 13.208 | 5.723 | 112.1 | 3.36 | -246 |
| BaBiIO2 | 6.039 | 13.990 | 5.802 | 122.5 | 3.54 | -231 |

# Crystal structures (±3 kJ/mol per atom)

BaMg14BiO16
Space group Pm (No. 6), 32 atoms in the conventional cell
Cell: a = 4.122 Å, b = 8.223 Å, c = 11.040 Å, β = 90.62 °
Ba ×1 at 0.0136 0.0000 0.0473; neighbours 5 O at 2.48–2.88 Å
Mg ×1 at 0.9965 0.0000 0.5276; neighbours 6 O at 1.99–2.42 Å
Mg ×1 at 0.9950 0.5000 0.5193; neighbours 6 O at 2.00–2.15 Å
Mg ×2 at 0.5117 0.2517 0.8965; neighbours 5 O at 2.00–2.10 Å
Mg ×2 at 0.4960 0.2497 0.5214; neighbours 6 O at 2.05–2.21 Å
Mg ×1 at 0.5023 0.0000 0.7237; neighbours 6 O at 2.04–2.28 Å
Mg ×1 at 0.4989 0.5000 0.7144; neighbours 6 O at 2.07–2.19 Å
Mg ×1 at 0.4916 0.0000 0.3344; neighbours 5 O at 2.02–2.08 Å
Mg ×1 at 0.4901 0.5000 0.3247; neighbours 5 O at 2.06–2.11 Å
Mg ×2 at 0.0024 0.2519 0.7166; neighbours 6 O at 2.05–2.28 Å
Mg ×2 at 0.9903 0.2512 0.3324; neighbours 5 O at 2.04–2.08 Å
Bi ×1 at 0.0419 0.5000 0.0213; neighbours 4 O at 2.22–2.60 Å
O ×1 at 0.0020 0.0000 0.7081; neighbours 5 Mg at 1.99–2.07 Å
O ×1 at 0.9985 0.5000 0.7003; neighbours 5 Mg at 2.00–2.07 Å
O ×1 at 0.9905 0.0000 0.3080; neighbours 5 Mg at 2.08–2.42 Å, 1 Ba at 2.88 Å
O ×1 at 0.9898 0.5000 0.3247; neighbours 5 Mg at 2.05–2.15 Å
O ×2 at 0.5023 0.2481 0.7155; neighbours 6 Mg at 2.00–2.14 Å
O ×2 at 0.4900 0.2467 0.3216; neighbours 5 Mg at 2.03–2.21 Å
O ×1 at 0.5108 0.0000 0.9212; neighbours 3 Mg at 2.09–2.18 Å, 2 Ba at 2.48 Å
O ×1 at 0.4910 0.5000 0.9042; neighbours 3 Mg at 2.05–2.10 Å, 2 Bi at 2.27–2.60 Å
O ×1 at 0.4962 0.0000 0.5172; neighbours 6 Mg at 2.02–2.28 Å
O ×1 at 0.4949 0.5000 0.5159; neighbours 6 Mg at 2.06–2.19 Å
O ×2 at 0.0097 0.2651 0.9227; neighbours 3 Mg at 2.07–2.28 Å, 1 Bi at 2.22 Å, 1 Ba at 2.58 Å
O ×2 at 0.9959 0.2466 0.5172; neighbours 6 Mg at 2.03–2.20 Å
Volume 374.2 Å³ per formula unit, formation energy -8642 kJ/mol

Ba2MgBiSbO6
Space group C2/m (No. 12), 22 atoms in the conventional cell
Cell: a = 11.863 Å, b = 6.165 Å, c = 5.429 Å, β = 109.93 °
Ba ×4 at 0.2140 0.0000 0.6917; neighbours 7 O at 2.59–3.39 Å
Mg ×2 at 0.0000 0.5000 0.0000; neighbours 6 O at 2.07–2.16 Å
Bi ×2 at 0.0000 0.0000 0.0000; neighbours 4 O at 2.46 Å
Sb ×2 at 0.0000 0.5000 0.5000; neighbours 6 O at 1.96–2.03 Å
O ×8 at 0.0803 0.7133 0.3287; neighbours 1 Sb at 2.03 Å, 1 Mg at 2.16 Å, 1 Bi at 2.46 Å, 2 Ba at 2.72–2.81 Å
O ×4 at 0.1335 0.5000 0.8346; neighbours 1 Sb at 1.96 Å, 1 Mg at 2.07 Å, 3 Ba at 2.59–3.39 Å
Volume 186.6 Å³ per formula unit, formation energy -2361 kJ/mol